# Relaxed crystal structures (computed, ±1.2 kcal/mol per atom)

### Na3La2Ga2P3S3O24
Space group P1 (No. 1), 111 atoms in the conventional cell
Cell: a = 8.492 Å, b = 8.586 Å, c = 22.729 Å, α = 88.38 °, β = 88.49 °, γ = 60.78 °
Na: neighbours 5 to 8 O at 2.18–3.00 Å
La: neighbours 7 to 10 O at 2.24–3.33 Å
Ga: neighbours 5 to 6 O at 1.83–2.23 Å
P: neighbours 4 O at 1.50–1.56 Å
S: neighbours 4 O at 1.45–1.50 Å
O: neighbours 0 to 1 P at 1.50–1.56 Å, 0 to 1 Ga at 1.83–2.23 Å, 0 to 2 Na at 2.18–3.00 Å, 0 to 1 S at 1.45–1.50 Å, 0 to 2 La at 2.24–3.33 Å
Volume 481.9 Å³ per formula unit, formation energy -2083 kcal/mol

### CaRhSn2
Space group Cmcm (No. 63), 16 atoms in the conventional cell
Cell: a = 4.322 Å, b = 10.752 Å, c = 7.441 Å
Ca ×4 at 0.0000 0.0676 0.7500; neighbours 3 Rh at 2.99–3.22 Å, 10 Sn at 3.20–3.48 Å, 4 Ca at 3.99–4.32 Å
Sn ×8 at 0.0000 0.3562 0.9527; neighbours 3 Rh at 2.71–2.73 Å, 4 Sn at 3.02–3.22 Å, 5 Ca at 3.20–3.48 Å
Rh ×4 at 0.5000 0.2899 0.7500; neighbours 6 Sn at 2.71–2.73 Å, 3 Ca at 2.99–3.22 Å
Volume 86.4 Å³ per formula unit, formation energy -64 kcal/mol

### NaNdHfNbO6
Space group F-43m (No. 216), 40 atoms in the conventional cell
Cell: a = 8.043 Å
Na ×4 at 0.0000 0.0000 0.0000; neighbours 12 O at 2.84 Å
Nd ×4 at 0.5000 0.5000 0.5000; neighbours 12 O at 2.84 Å
Hf ×4 at 0.2500 0.7500 0.2500; neighbours 6 O at 2.05 Å
Nb ×4 at 0.2500 0.7500 0.7500; neighbours 6 O at 1.97 Å
O ×24 at 0.0045 0.7500 0.7500; neighbours 1 Nb at 1.97 Å, 1 Hf at 2.05 Å, 2 Na at 2.84 Å, 2 Nd at 2.84 Å
Volume 130.1 Å³ per formula unit, formation energy -716 kcal/mol

### Mg2PrNi9
Space group R-3m (No. 166), 36 atoms in the conventional cell
Cell: a = 4.863 Å, c = 23.622 Å
Pr ×3 at 0.6667 0.3333 0.3333; neighbours 18 Ni at 2.81–3.16 Å, 2 Mg at 3.41 Å, 6 Pr at 4.86 Å
Mg ×6 at 0.6667 0.3333 0.4777; neighbours 12 Ni at 2.80–2.86 Å, 3 Mg at 3.00 Å, 1 Pr at 3.41 Å
Ni ×18 at 0.8319 0.6638 0.5813; neighbours 7 Ni at 2.39–2.46 Å, 3 Mg at 2.80 Å, 2 Pr at 3.16 Å
Ni ×6 at 0.0000 0.0000 0.3336; neighbours 9 Ni at 2.45–2.81 Å, 3 Pr at 2.81 Å
Ni ×3 at 0.0000 0.0000 0.5000; neighbours 6 Ni at 2.39 Å, 6 Mg at 2.86 Å
Volume 161.2 Å³ per formula unit, formation energy -64 kcal/mol